# Crystal structures (computed, ±0.03 eV/atom)

### Tl2Ba2Co3O10
Space group Pm (No. 6), 17 atoms in the conventional cell
Cell: a = 3.826 Å, b = 3.565 Å, c = 17.518 Å, β = 90.24 °
Ba ×1 at 0.2400 0.0000 0.2653
Ba ×1 at 0.7480 0.5000 0.7343
Tl ×1 at 0.7434 0.5000 0.4337
Tl ×1 at 0.2456 0.0000 0.5653
Co ×1 at 0.2964 0.0000 0.8694
Co ×1 at 0.7372 0.5000 0.1319
Co ×1 at 0.2326 0.5000 0.0141
O ×1 at 0.2399 0.5000 0.8400
O ×1 at 0.2467 0.0000 0.6781
O ×1 at 0.7442 0.0000 0.8406
O ×1 at 0.7434 0.5000 0.5503
O ×1 at 0.7354 0.5000 0.0264
O ×1 at 0.2375 0.5000 0.1271
O ×1 at 0.7409 0.5000 0.3205
O ×1 at 0.7383 0.0000 0.1737
O ×1 at 0.2415 0.0000 0.4481
O ×1 at 0.2394 0.0000 0.9742
Volume 239.0 Å³ per formula unit, formation energy -1.369 eV/atom

---

### TlBa2Co2YO7
Space group Pmm2 (No. 25), 13 atoms in the conventional cell
Cell: a = 3.898 Å, b = 12.157 Å, c = 3.942 Å
Ba ×2 at 0.5000 0.7101 0.5080
Y ×1 at 0.5000 0.0000 0.5081
Tl ×1 at 0.0000 0.5000 0.0745
Co ×2 at 0.0000 0.1404 0.0080
O ×1 at 0.5000 0.5000 0.3795
O ×2 at 0.0000 0.6717 0.9864
O ×2 at 0.5000 0.8842 0.0094
O ×2 at 0.0000 0.8833 0.5072
Volume 186.8 Å³ per formula unit, formation energy -2.217 eV/atom

---

### Tl2Ba2Zn2Co3O10
Space group Cm (No. 8), 38 atoms in the conventional cell
Cell: a = 35.430 Å, b = 3.600 Å, c = 4.190 Å, β = 95.71 °
Ba ×2 at 0.6399 0.5000 0.0732
Ba ×2 at 0.8488 0.0000 0.8197
Tl ×2 at 0.7144 0.0000 0.6938
Tl ×2 at 0.7788 0.5000 0.2164
Zn ×2 at 0.9461 0.0000 0.9098
Zn ×2 at 0.5020 0.5000 0.4567
Co ×2 at 0.9150 0.5000 0.3834
Co ×2 at 0.5832 0.0000 0.5247
Co ×2 at 0.5296 0.0000 0.9797
O ×2 at 0.9413 0.0000 0.4057
O ×2 at 0.8639 0.5000 0.3435
O ×2 at 0.9191 0.5000 0.8869
O ×2 at 0.7709 0.0000 0.5874
O ×2 at 0.5248 0.0000 0.4760
O ×2 at 0.5824 0.0000 0.0248
O ×2 at 0.6565 0.0000 0.5710
O ×2 at 0.5899 0.5000 0.5317
O ×2 at 0.7162 0.5000 0.0314
O ×2 at 0.5021 0.5000 0.9568
Volume 265.9 Å³ per formula unit, formation energy -1.539 eV/atom

---

### Tl2Ba2Zn3Co4O12
Space group Pm (No. 6), 23 atoms in the conventional cell
Cell: a = 4.236 Å, b = 3.570 Å, c = 20.557 Å, β = 95.30 °
Ba ×1 at 0.1454 0.0000 0.3088
Ba ×1 at 0.8638 0.5000 0.6723
Tl ×1 at 0.7678 0.5000 0.4411
Tl ×1 at 0.3072 0.0000 0.5521
Zn ×1 at 0.0631 0.5000 0.1177
Zn ×1 at 0.9344 0.5000 0.8295
Zn ×1 at 0.0006 0.0000 0.9722
Co ×1 at 0.5485 0.0000 0.0692
Co ×1 at 0.4096 0.0000 0.7752
Co ×1 at 0.6035 0.5000 0.2099
Co ×1 at 0.4822 0.5000 0.9240
O ×1 at 0.4280 0.5000 0.8230
O ×1 at 0.5538 0.5000 0.1114
O ×1 at 0.1025 0.0000 0.4474
O ×1 at 0.9745 0.5000 0.9255
O ×1 at 0.6619 0.5000 0.5402
O ×1 at 0.0988 0.5000 0.2127
O ×1 at 0.6062 0.0000 0.2268
O ×1 at 0.3664 0.0000 0.6811
O ×1 at 0.9090 0.0000 0.7797
O ×1 at 0.0375 0.0000 0.0685
O ×1 at 0.4920 0.0000 0.9687
O ×1 at 0.6433 0.5000 0.3429
Volume 309.5 Å³ per formula unit, formation energy -1.514 eV/atom

---

### BaCoTm2O5
Space group Pnma (No. 62), 36 atoms in the conventional cell
Cell: a = 12.152 Å, b = 5.653 Å, c = 6.983 Å
Ba ×4 at 0.4001 0.7500 0.4211
Tm ×4 at 0.7914 0.7500 0.6217
Tm ×4 at 0.5744 0.7500 0.9009
Co ×4 at 0.1522 0.7500 0.1928
O ×8 at 0.9350 0.4980 0.6667
O ×8 at 0.7248 0.9995 0.8638
O ×4 at 0.6030 0.7500 0.5790
Volume 119.9 Å³ per formula unit, formation energy -3.149 eV/atom

---

### Ba3CoV4O14
Space group P2_1/c (No. 14), 88 atoms in the conventional cell
Cell: a = 7.103 Å, b = 13.851 Å, c = 13.996 Å, β = 108.89 °
Ba ×4 at 0.7742 0.8916 0.5158
Ba ×4 at 0.8914 0.9438 0.2182
Ba ×4 at 0.4395 0.7292 0.2046
V ×4 at 0.4014 0.9718 0.2416
V ×4 at 0.3938 0.1095 0.0500
V ×4 at 0.1965 0.8294 0.4500
V ×4 at 0.0122 0.6867 0.2675
Co ×4 at 0.1244 0.5966 0.5068
O ×4 at 0.5943 0.8995 0.3019
O ×4 at 0.3032 0.0226 0.3218
O ×4 at 0.2232 0.9013 0.1598
O ×4 at 0.5084 0.0578 0.1759
O ×4 at 0.1638 0.0547 0.9862
O ×4 at 0.3562 0.2220 0.0764
O ×4 at 0.5535 0.1077 0.9831
O ×4 at 0.0423 0.9258 0.4237
O ×4 at 0.1068 0.7492 0.5153
O ×4 at 0.4176 0.8652 0.5266
O ×4 at 0.1918 0.7781 0.3279
O ×4 at 0.8025 0.7434 0.1966
O ×4 at 0.9912 0.6082 0.3560
O ×4 at 0.1021 0.6228 0.1898
Volume 325.7 Å³ per formula unit, formation energy -2.735 eV/atom

---

### BaCo2V2O8
Space group I4_1/acd (No. 142), 104 atoms in the conventional cell, origin choice 2
Cell: a = 12.375 Å, c = 8.399 Å
Ba ×8 at 0.5000 0.2500 0.6250
V ×16 at 0.0801 0.0000 0.2500
Co ×16 at 0.3310 0.4190 0.8750
O ×32 at 0.6624 0.2517 0.4014
O ×32 at 0.1752 0.0914 0.8676
Volume 160.8 Å³ per formula unit, formation energy -2.334 eV/atom

---

### Ba3Co2WO9
Space group Cc (No. 9), 60 atoms in the conventional cell
Cell: a = 5.711 Å, b = 9.961 Å, c = 13.990 Å, β = 90.09 °
Ba ×4 at 0.0008 0.6705 0.4118
Ba ×4 at 0.5008 0.8322 0.6002
Ba ×4 at 0.5011 0.5047 0.2480
Co ×4 at 0.5074 0.5005 0.5097
Co ×4 at 0.0074 0.6650 0.6445
W ×4 at 0.5021 0.8379 0.3426
O ×4 at 0.7392 0.5836 0.5759
O ×4 at 0.2437 0.5814 0.5823
O ×4 at 0.9914 0.8345 0.5794
O ×4 at 0.7442 0.9196 0.4145
O ×4 at 0.2571 0.9156 0.4146
O ×4 at 0.4963 0.6770 0.4142
O ×4 at 0.2759 0.7636 0.2518
O ×4 at 0.7326 0.7598 0.2559
O ×4 at 0.4996 0.9900 0.2549
Volume 199.0 Å³ per formula unit, formation energy -2.405 eV/atom